Crystal structures (computed, ±3 kJ/mol per atom)

### LiFe4B4O12
Space group P2_1 (No. 4), 42 atoms in the conventional cell
Cell: a = 5.172 Å, b = 8.912 Å, c = 9.923 Å, β = 90.67 °
Li ×2; neighbours 4 O at 1.91–2.11 Å
Fe ×2; neighbours 5 O at 1.87–2.03 Å
Fe ×2; neighbours 5 O at 1.92–2.20 Å
Fe ×2; neighbours 5 O at 1.83–2.04 Å
Fe ×2; neighbours 5 O at 1.84–2.07 Å
B ×2; neighbours 3 O at 1.34–1.39 Å
B ×2; neighbours 3 O at 1.36–1.39 Å
B ×2; neighbours 3 O at 1.34–1.39 Å
B ×2; neighbours 3 O at 1.34–1.39 Å
O ×2; neighbours 1 B at 1.34 Å, 1 Fe at 1.83 Å
O ×2; neighbours 1 B at 1.39 Å, 2 Fe at 1.92–2.03 Å
O ×2; neighbours 1 B at 1.34 Å, 1 Fe at 1.84 Å
O ×2; neighbours 1 B at 1.38 Å, 2 Fe at 1.99–2.07 Å
O ×2; neighbours 1 B at 1.39 Å, 2 Fe at 1.96–2.04 Å
O ×2; neighbours 1 B at 1.39 Å, 1 Li at 1.93 Å, 2 Fe at 1.95–2.20 Å
O ×2; neighbours 1 B at 1.38 Å, 2 Fe at 1.91–2.05 Å
O ×2; neighbours 1 B at 1.38 Å, 2 Fe at 1.94–2.04 Å
O ×2; neighbours 1 B at 1.36 Å, 1 Fe at 1.87 Å, 1 Li at 1.91 Å
O ×2; neighbours 1 B at 1.39 Å, 2 Fe at 2.07 Å, 1 Li at 2.11 Å
O ×2; neighbours 1 B at 1.39 Å, 2 Fe at 1.96–2.03 Å
O ×2; neighbours 1 B at 1.34 Å, 1 Fe at 1.92 Å, 1 Li at 1.97 Å
Volume 228.7 Å³ per formula unit, formation energy -4344 kJ/mol

### LiFe2B2O6
Space group P1 (No. 1), 44 atoms in the conventional cell
Cell: a = 5.140 Å, b = 8.875 Å, c = 11.117 Å, α = 112.81 °, β = 103.21 °, γ = 90.49 °
Li ×1; neighbours 4 O at 1.92–2.13 Å
Li ×1; neighbours 4 O at 1.92–2.00 Å
Li ×1; neighbours 4 O at 1.92–2.04 Å
Li ×1; neighbours 4 O at 1.90–2.05 Å
Fe ×1; neighbours 5 O at 1.91–2.26 Å
Fe ×1; neighbours 5 O at 1.89–2.09 Å
Fe ×1; neighbours 5 O at 1.90–2.09 Å
Fe ×1; neighbours 5 O at 1.94–2.23 Å
Fe ×1; neighbours 5 O at 1.92–2.37 Å
Fe ×1; neighbours 5 O at 1.89–2.16 Å
Fe ×1; neighbours 5 O at 1.89–2.15 Å
Fe ×1; neighbours 5 O at 1.84–2.08 Å
B ×1; neighbours 3 O at 1.37–1.39 Å
B ×1; neighbours 3 O at 1.37–1.39 Å
B ×1; neighbours 3 O at 1.33–1.42 Å
B ×1; neighbours 3 O at 1.34–1.39 Å
B ×1; neighbours 3 O at 1.37–1.39 Å
B ×1; neighbours 3 O at 1.33–1.40 Å
B ×1; neighbours 3 O at 1.34–1.40 Å
B ×1; neighbours 3 O at 1.37–1.40 Å
O ×1; neighbours 1 B at 1.39 Å, 1 Li at 2.05 Å, 2 Fe at 2.08 Å
O ×1; neighbours 1 B at 1.40 Å, 1 Li at 1.94 Å, 2 Fe at 1.94–2.26 Å
O ×1; neighbours 1 B at 1.37 Å, 1 Fe at 1.91 Å, 1 Li at 1.92 Å
O ×1; neighbours 1 B at 1.37 Å, 2 Li at 1.94–2.04 Å, 1 Fe at 2.00 Å
O ×1; neighbours 1 B at 1.39 Å, 1 Li at 2.02 Å, 2 Fe at 2.09 Å
O ×1; neighbours 1 B at 1.38 Å, 2 Fe at 2.01–2.07 Å
O ×1; neighbours 1 B at 1.34 Å, 1 Fe at 1.91 Å, 1 Li at 1.93 Å
O ×1; neighbours 1 B at 1.42 Å, 1 Li at 1.92 Å, 2 Fe at 2.02–2.05 Å
O ×1; neighbours 1 B at 1.40 Å, 2 Fe at 1.93–2.23 Å, 1 Li at 1.94 Å
O ×1; neighbours 1 B at 1.37 Å, 1 Li at 2.00 Å, 2 Fe at 2.08–2.16 Å
O ×1; neighbours 1 B at 1.39 Å, 2 Li at 1.92–2.13 Å, 1 Fe at 1.92 Å
O ×1; neighbours 1 B at 1.38 Å, 2 Fe at 1.89–2.06 Å
O ×1; neighbours 1 B at 1.39 Å, 2 Fe at 1.91–2.08 Å
O ×1; neighbours 1 B at 1.37 Å, 2 Fe at 1.94–2.03 Å
O ×1; neighbours 1 B at 1.39 Å, 1 Li at 1.91 Å, 2 Fe at 1.93–2.37 Å
O ×1; neighbours 1 B at 1.38 Å, 2 Fe at 1.96–2.07 Å
O ×1; neighbours 1 B at 1.33 Å, 1 Fe at 1.84 Å
O ×1; neighbours 1 B at 1.37 Å, 2 Fe at 1.95–2.16 Å
O ×1; neighbours 1 B at 1.38 Å, 2 Fe at 1.90–2.11 Å
O ×1; neighbours 1 B at 1.34 Å, 1 Li at 1.92 Å, 1 Fe at 1.92 Å
O ×1; neighbours 1 B at 1.33 Å, 1 Fe at 1.89 Å
O ×1; neighbours 1 B at 1.37 Å, 1 Fe at 1.89 Å, 1 Li at 1.90 Å
O ×1; neighbours 1 B at 1.38 Å, 2 Fe at 1.99–2.08 Å
O ×1; neighbours 1 B at 1.40 Å, 2 Fe at 2.01–2.15 Å, 1 Li at 2.04 Å
Volume 113.1 Å³ per formula unit, formation energy -2314 kJ/mol

---

### Li2FeBO4
Space group P2_1/c (No. 14), 32 atoms in the conventional cell
Cell: a = 6.413 Å, b = 5.074 Å, c = 10.429 Å, β = 95.09 °
Li ×4 at 0.6003 0.1471 0.7931
Li ×4 at 0.7167 0.3211 0.5728
Fe ×4 at 0.0039 0.3441 0.8497
B ×4 at 0.6926 0.6856 0.9362
O ×4 at 0.5482 0.8006 0.8534
O ×4 at 0.7480 0.4178 0.9253
O ×4 at 0.7939 0.6742 0.5378
O ×4 at 0.8900 0.1467 0.7134
Volume 84.5 Å³ per formula unit, formation energy −1763 kJ/mol

---

### Li2FeBO4
Space group Pca2_1 (No. 29), 64 atoms in the conventional cell
Cell: a = 9.368 Å, b = 4.668 Å, c = 13.313 Å
Li ×4 at 0.5040 0.0373 0.4356
Li ×4 at 0.4812 0.5776 0.0669
Li ×4 at 0.7151 0.4911 0.6943
Li ×4 at 0.7102 0.9811 0.8076
Fe ×4 at 0.5216 0.0633 0.1860
Fe ×4 at 0.7282 0.4925 0.9379
B ×4 at 0.5182 0.5615 0.3071
B ×4 at 0.7303 0.9726 0.5673
O ×4 at 0.5183 0.3235 0.7073
O ×4 at 0.5139 0.7499 0.8082
O ×4 at 0.6125 0.7789 0.5953
O ×4 at 0.5721 0.3003 0.8840
O ×4 at 0.6720 0.6260 0.3250
O ×4 at 0.7134 0.1139 0.1594
O ×4 at 0.6710 0.1960 0.4998
O ×4 at 0.6560 0.7974 0.0181
Volume 72.8 Å³ per formula unit, formation energy −1718 kJ/mol

---

### LiFe2B2O6
Space group P1 (No. 1), 44 atoms in the conventional cell
Cell: a = 5.191 Å, b = 8.939 Å, c = 9.796 Å, α = 90.88 °, β = 90.59 °, γ = 90.02 °
Li ×1 at 0.3523 0.0058 0.9023
Li ×1 at 0.1573 0.4853 0.6582
Li ×1 at 0.1482 0.5155 0.1675
Li ×1 at 0.6631 0.9948 0.6089
Fe ×1 at 0.8415 0.1729 0.8781
Fe ×1 at 0.1665 0.1484 0.6210
Fe ×1 at 0.6623 0.3382 0.1319
Fe ×1 at 0.3432 0.3297 0.3780
Fe ×1 at 0.6667 0.6547 0.6344
Fe ×1 at 0.8349 0.8320 0.3745
Fe ×1 at 0.3409 0.6637 0.8840
Fe ×1 at 0.1659 0.8565 0.1380
B ×1 at 0.8328 0.1613 0.3828
B ×1 at 0.6680 0.3293 0.6280
B ×1 at 0.1731 0.1771 0.1196
B ×1 at 0.3370 0.3295 0.8724
B ×1 at 0.6643 0.6676 0.1305
B ×1 at 0.3370 0.6698 0.3797
B ×1 at 0.8364 0.8386 0.8787
B ×1 at 0.1695 0.8249 0.6361
O ×1 at 0.7171 0.0275 0.4044
O ×1 at 0.9203 0.1841 0.0756
O ×1 at 0.3118 0.0505 0.1043
O ×1 at 0.7788 0.1945 0.6690
O ×1 at 0.6932 0.2821 0.3379
O ×1 at 0.2041 0.1989 0.8368
O ×1 at 0.0901 0.1802 0.4153
O ×1 at 0.5833 0.3159 0.9210
O ×1 at 0.8074 0.4559 0.6301
O ×1 at 0.4091 0.3288 0.5862
O ×1 at 0.2801 0.3098 0.1715
O ×1 at 0.7963 0.5378 0.1316
O ×1 at 0.2246 0.4649 0.8576
O ×1 at 0.6953 0.7113 0.8490
O ×1 at 0.5840 0.6899 0.4285
O ×1 at 0.2356 0.5304 0.3638
O ×1 at 0.4027 0.6708 0.0891
O ×1 at 0.9147 0.8269 0.5934
O ×1 at 0.7823 0.7998 0.1733
O ×1 at 0.2785 0.6887 0.6747
O ×1 at 0.1932 0.7934 0.3437
O ×1 at 0.7189 0.9746 0.8676
O ×1 at 0.0955 0.8284 0.9153
O ×1 at 0.3128 0.9518 0.6448
Volume 113.6 Å³ per formula unit, formation energy −2319 kJ/mol